Relaxed crystal structures (calculated, ±0.05 eV/atom)

### LiZr2O4
Space group Fd-3m (No. 227), 56 atoms in the conventional cell
Cell: a = 8.994 Å
Li ×8; neighbours 4 O at 2.15 Å
Zr ×16; neighbours 6 O at 2.14 Å
O ×32; neighbours 3 Zr at 2.14 Å, 1 Li at 2.15 Å
Volume 90.9 Å³ per formula unit, formation energy -3.168 eV/atom
Same arrangement of atoms: ZnRh2O4, CaCo2S4, CdIn2Se4, MnAl2O4

---

### Ce3ZrSb5
Space group P6_3/mcm (No. 193), 18 atoms in the conventional cell
Cell: a = 9.412 Å, c = 6.259 Å
Ce ×6; neighbours 9 Sb at 3.20–3.33 Å, 10 Ce at 3.82–5.07 Å, 2 Zr at 3.94 Å
Zr ×2; neighbours 6 Sb at 2.94 Å, 2 Zr at 3.13 Å, 6 Ce at 3.94 Å
Sb ×6; neighbours 2 Zr at 2.94 Å, 5 Ce at 3.20–3.33 Å
Sb ×4; neighbours 2 Sb at 3.13 Å, 6 Ce at 3.32 Å
Volume 240.1 Å³ per formula unit, formation energy -1.193 eV/atom
Same arrangement of atoms: U3VSb5, Pr3TiSb5, La3ZrSb5, Pr3NbSb5

---

### Li7Mn5O12
Space group C2/m (No. 12), 48 atoms in the conventional cell
Cell: a = 15.435 Å, b = 2.819 Å, c = 9.601 Å, β = 98.31 °
Li ×2; neighbours 6 O at 2.07–2.14 Å
Li ×4; neighbours 6 O at 1.97–2.17 Å
Li ×4; neighbours 6 O at 2.05–2.13 Å
Li ×4; neighbours 6 O at 2.12–2.22 Å
Mn ×2; neighbours 6 O at 1.93–2.20 Å, 2 Mn at 2.82 Å
Mn ×4; neighbours 6 O at 1.78–2.08 Å, 2 Mn at 2.82 Å
Mn ×4; neighbours 6 O at 1.92–2.22 Å, 2 Mn at 2.82 Å
O ×4; neighbours 3 Mn at 1.95–2.08 Å, 3 Li at 2.13–2.17 Å
O ×4; neighbours 3 Mn at 1.93–2.21 Å, 3 Li at 2.10–2.12 Å
O ×4; neighbours 2 Mn at 1.90 Å, 4 Li at 2.05–2.14 Å
O ×4; neighbours 1 Mn at 1.78 Å, 5 Li at 1.97–2.20 Å
O ×4; neighbours 3 Mn at 1.92–2.20 Å, 3 Li at 2.11–2.16 Å
O ×4; neighbours 3 Mn at 1.92–2.22 Å, 3 Li at 2.08–2.22 Å
Volume 206.7 Å³ per formula unit, formation energy -2.168 eV/atom

---

### CuNi4O5
Space group I4/mmm (No. 139), 20 atoms in the conventional cell
Cell: a = 2.920 Å, c = 21.271 Å
Cu ×2; neighbours 6 O at 2.07–2.22 Å
Ni ×4; neighbours 6 O at 2.07–2.16 Å
Ni ×4; neighbours 6 O at 2.05–2.10 Å
O ×2; neighbours 4 Cu at 2.07 Å, 2 Ni at 2.16 Å
O ×4; neighbours 6 Ni at 2.07–2.10 Å
O ×4; neighbours 5 Ni at 2.05 Å, 1 Cu at 2.22 Å
Volume 90.7 Å³ per formula unit, formation energy -1.114 eV/atom
Same arrangement of atoms: InPb4Te5, Mn4FeO5, CdMn4O5, Sn4PbTe5

---

### EuRhIn2
Space group Cmcm (No. 63), 16 atoms in the conventional cell
Cell: a = 4.362 Å, b = 10.472 Å, c = 7.852 Å
Eu ×4; neighbours 5 Rh at 2.93–4.24 Å, 10 In at 3.35–3.48 Å, 4 Eu at 4.14–4.36 Å
In ×8; neighbours 3 Rh at 2.76 Å, 4 In at 3.10–3.24 Å, 5 Eu at 3.35–3.48 Å
Rh ×4; neighbours 6 In at 2.76 Å, 5 Eu at 2.93–4.24 Å
Volume 89.7 Å³ per formula unit, formation energy -0.624 eV/atom

---

### MgMn4O8
Space group P-1 (No. 2), 13 atoms in the conventional cell
Cell: a = 5.162 Å, b = 5.666 Å, c = 5.838 Å, α = 62.24 °, β = 89.70 °, γ = 72.36 °
Mg ×1; neighbours 6 O at 2.06–2.12 Å
Mn ×2; neighbours 6 O at 1.88–2.24 Å
Mn ×2; neighbours 6 O at 1.88–1.96 Å
O ×2; neighbours 3 Mn at 1.88–2.24 Å, 1 Mg at 2.06 Å
O ×2; neighbours 3 Mn at 1.88–2.13 Å, 1 Mg at 2.07 Å
O ×2; neighbours 3 Mn at 1.88–1.98 Å
O ×2; neighbours 3 Mn at 1.95–1.97 Å, 1 Mg at 2.12 Å
Volume 142.1 Å³ per formula unit, formation energy -2.082 eV/atom

---

### Li2MnSi2O6
Space group Fdd2 (No. 43), 264 atoms in the conventional cell
Cell: a = 6.202 Å, b = 20.953 Å, c = 24.079 Å
Li ×8; neighbours 4 O at 1.92–1.99 Å
Li ×8; neighbours 4 O at 1.98–2.09 Å
Li ×16; neighbours 4 O at 1.93–2.09 Å
Li ×16; neighbours 4 O at 1.95–2.05 Å
Mn ×8; neighbours 4 O at 1.98–2.03 Å
Mn ×16; neighbours 4 O at 2.01–2.09 Å
Si ×8; neighbours 4 O at 1.59–1.68 Å
Si ×8; neighbours 4 O at 1.59–1.67 Å
Si ×16; neighbours 4 O at 1.58–1.67 Å
Si ×16; neighbours 4 O at 1.59–1.69 Å
O ×16; neighbours 2 Si at 1.67 Å, 2 Li at 2.09 Å
O ×16; neighbours 1 Si at 1.59 Å, 1 Li at 1.92 Å, 1 Mn at 2.02 Å
O ×16; neighbours 1 Si at 1.58 Å, 1 Li at 1.94 Å, 1 Mn at 1.98 Å
O ×16; neighbours 1 Si at 1.60 Å, 2 Li at 1.95–1.99 Å, 1 Mn at 2.03 Å
O ×16; neighbours 2 Si at 1.67–1.68 Å, 1 Li at 2.05 Å
O ×16; neighbours 1 Si at 1.59 Å, 1 Li at 1.98 Å, 1 Mn at 2.01 Å
O ×16; neighbours 2 Si at 1.66–1.69 Å, 1 Li at 2.01 Å
O ×16; neighbours 1 Si at 1.59 Å, 1 Li at 1.98 Å, 1 Mn at 2.03 Å
O ×16; neighbours 1 Si at 1.60 Å, 2 Li at 1.93–2.04 Å, 1 Mn at 2.09 Å
Volume 130.4 Å³ per formula unit, formation energy -2.758 eV/atom

---

### CuFe2N2
Space group I4/mmm (No. 139), 10 atoms in the conventional cell
Cell: a = 3.532 Å, c = 10.510 Å
Fe ×4; neighbours 4 N at 1.94 Å, 4 Fe at 2.50 Å
Cu ×2; neighbours 2 N at 1.84 Å
N ×4; neighbours 1 Cu at 1.84 Å, 4 Fe at 1.94 Å
Volume 65.6 Å³ per formula unit, formation energy 0.222 eV/atom

---

Relaxed crystal structure (±1.2 kcal/mol per atom)

Ga3Si
Space group Fm-3m (No. 225), 16 atoms in the conventional cell
Cell: a = 6.537 Å
Ga ×8 at 0.7500 0.7500 0.2500
Ga ×4 at 0.0000 0.0000 0.5000
Si ×4 at 0.0000 0.0000 0.0000
Volume 69.8 Å³ per formula unit, formation energy 23 kcal/mol
Same arrangement of atoms: In3Ge, Tl3Si, CdIn3, PbBi3